# Lowest-energy products of mixtures of solids, 0 K (calculated)

Y2S3 + TiS2: no products of lower energy found
CaO + Er: no products of lower energy found
RhF3 + YbF3: no products of lower energy found
ZrF4 + 4 Li → Zr + 4 LiF   -134 ± 4 kcal/mol
NbBr5 + AgBr: no products of lower energy found
2 AgBr + Pb → 2 Ag + PbBr2   -18 ± 2 kcal/mol
PdI2 + ErI3: no products of lower energy found
TiCl4 + PaCl5: no products of lower energy found
RuS2 + ReS2: no products of lower energy found
UO3 + Ni → NiO + UO2   -20 ± 2 kcal/mol

---

Y2S3 + 6 Li → 2 Y + 3 Li2S   -166 ± 40 kJ/mol
2 NH3 + 6 Li → 3 LiH + Li2HN + LiH2N   -460 ± 110 kJ/mol
HCl + NdCl3: no products of lower energy found
Rh2O3 + 6 Tl → 2 Rh + 3 Tl2O   -74 ± 20 kJ/mol
5 Bi2O3 + 6 Nb → 10 Bi + 3 Nb2O5   -2899 ± 60 kJ/mol
PrF3 + Th: no products of lower energy found

---

# Solid-state reactions, energies at 0 K

Y2S3 + Nd2O3 = Y2O3 + Nd2S3   -26 ± 5 kcal/mol
2 NdF3 + Lu2Te3 = Nd2Te3 + 2 LuF3   -9 ± 9 kcal/mol
Cs2O + SrSe = Cs2Se + SrO   -40 ± 3 kcal/mol
3 BaO + Ga2S3 = 3 BaS + Ga2O3   -106 ± 6 kcal/mol
2 Ag3N + Lu2O3 = 3 Ag2O + 2 LuN   96 ± 10 kcal/mol
3 MgF2 + Y2S3 = 3 MgS + 2 YF3   19 ± 7 kcal/mol

---

# Crystal structure (±0.7 kcal/mol per atom)

### MgY2S4
Space group Pca2_1 (No. 29), 56 atoms in the conventional cell
Cell: a = 12.564 Å, b = 7.496 Å, c = 12.653 Å
Y ×4 at 0.1081 0.8795 0.3147; neighbours 6 S at 2.66–2.72 Å
Y ×4 at 0.1289 0.3793 0.6735; neighbours 6 S at 2.65–2.75 Å
Y ×4 at 0.1331 0.6249 0.0091; neighbours 7 S at 2.70–2.97 Å
Y ×4 at 0.1342 0.1250 0.0096; neighbours 7 S at 2.70–2.97 Å
Mg ×4 at 0.1068 0.3738 0.3097; neighbours 6 S at 2.53–2.70 Å
Mg ×4 at 0.1273 0.8728 0.6784; neighbours 6 S at 2.52–2.66 Å
S ×4 at 0.0115 0.8784 0.1221; neighbours 1 Mg at 2.65 Å, 4 Y at 2.70–2.83 Å
S ×4 at 0.0338 0.3775 0.8694; neighbours 1 Mg at 2.68 Å, 4 Y at 2.72–2.88 Å
S ×4 at 0.0187 0.3709 0.1300; neighbours 2 Mg at 2.53–2.66 Å, 3 Y at 2.69–2.83 Å
S ×4 at 0.0419 0.8710 0.8627; neighbours 2 Mg at 2.57–2.70 Å, 3 Y at 2.72–2.90 Å
S ×4 at 0.2123 0.8744 0.4978; neighbours 1 Mg at 2.52 Å, 3 Y at 2.66–2.70 Å
S ×4 at 0.2125 0.3756 0.4795; neighbours 1 Mg at 2.53 Å, 3 Y at 2.67–2.72 Å
S ×4 at 0.2316 0.1252 0.2236; neighbours 2 Mg at 2.66 Å, 3 Y at 2.66–2.97 Å
S ×4 at 0.2293 0.6273 0.2231; neighbours 2 Mg at 2.64–2.68 Å, 3 Y at 2.65–2.97 Å
Volume 149.0 Å³ per formula unit, formation energy -359 kcal/mol